# Relaxed crystal structure (calculated, ±0.7 kcal/mol per atom)

### Co3MnO8
Space group R-3m (No. 166), 36 atoms in the conventional cell
Cell: a = 5.626 Å, c = 13.101 Å
Mn ×3; neighbours 6 O at 1.89 Å
Co ×9; neighbours 6 O at 1.87 Å
O ×18; neighbours 2 Co at 1.87 Å, 1 Mn at 1.89 Å
O ×6; neighbours 3 Co at 1.87 Å
Volume 119.7 Å³ per formula unit, formation energy -306 kcal/mol
Same arrangement of atoms: Co3FeO8, Co3TeO8, Co3NiO8, Co3SbO8